# Relaxed crystal structures (computed, ±0.03 eV/atom)

### MgFe8O8F8
Space group P1 (No. 1), 25 atoms in the conventional cell
Cell: a = 4.932 Å, b = 5.001 Å, c = 11.607 Å, α = 88.30 °, β = 89.61 °, γ = 86.05 °
Mg ×1 at 0.0251 0.4947 0.3761; neighbours 3 F at 1.90–2.05 Å, 3 O at 1.96–2.11 Å
Fe ×1 at 0.9123 0.9323 0.9940; neighbours 3 O at 1.84–1.93 Å, 2 F at 2.02–2.12 Å
Fe ×1 at 0.0585 0.0919 0.7520; neighbours 3 O at 1.84–1.94 Å, 2 F at 2.03–2.14 Å
Fe ×1 at 0.9048 0.9640 0.5128; neighbours 3 O at 1.85–1.90 Å, 2 F at 2.01–2.43 Å
Fe ×1 at 0.0464 0.0548 0.2351; neighbours 3 O at 1.88–1.97 Å, 2 F at 1.98–2.13 Å
Fe ×1 at 0.4379 0.5593 0.8731; neighbours 3 O at 1.89–1.95 Å, 3 F at 1.98–2.35 Å
Fe ×1 at 0.5334 0.4562 0.3705; neighbours 3 O at 1.98–2.02 Å, 3 F at 2.05–2.22 Å
Fe ×1 at 0.5276 0.4521 0.1199; neighbours 3 O at 1.90–2.00 Å, 3 F at 1.98–2.29 Å
Fe ×1 at 0.5326 0.4800 0.6264; neighbours 3 O at 1.90–2.03 Å, 3 F at 1.96–2.31 Å
O ×1 at 0.7915 0.1808 0.6329; neighbours 3 Fe at 1.85–1.94 Å
O ×1 at 0.8356 0.1625 0.3725; neighbours 3 Fe at 1.90–2.02 Å, 1 Mg at 1.96 Å
O ×1 at 0.7977 0.1633 0.1184; neighbours 3 Fe at 1.88–1.93 Å
O ×1 at 0.2999 0.3571 0.7476; neighbours 3 Fe at 1.84–1.95 Å
O ×1 at 0.2936 0.3310 0.2504; neighbours 3 Fe at 1.92–2.00 Å, 1 Mg at 2.11 Å
O ×1 at 0.6641 0.6729 0.9973; neighbours 3 Fe at 1.84–1.95 Å
O ×1 at 0.7329 0.6455 0.4923; neighbours 3 Fe at 1.88–2.03 Å, 1 Mg at 2.09 Å
O ×1 at 0.1647 0.8423 0.8724; neighbours 3 Fe at 1.89–1.92 Å
F ×1 at 0.7785 0.2073 0.8733; neighbours 3 Fe at 2.02–2.35 Å
F ×1 at 0.2928 0.3284 0.9976; neighbours 2 Fe at 1.98 Å
F ×1 at 0.2767 0.3491 0.5010; neighbours 1 Mg at 2.00 Å, 2 Fe at 2.05–2.08 Å
F ×1 at 0.6781 0.6924 0.7480; neighbours 2 Fe at 1.96–2.00 Å
F ×1 at 0.7672 0.6465 0.2491; neighbours 1 Mg at 2.05 Å, 2 Fe at 2.07–2.20 Å
F ×1 at 0.2164 0.8436 0.6164; neighbours 3 Fe at 2.01–2.31 Å
F ×1 at 0.2287 0.8034 0.3680; neighbours 1 Mg at 1.90 Å, 3 Fe at 2.13–2.43 Å
F ×1 at 0.2030 0.8024 0.1205; neighbours 3 Fe at 1.98–2.29 Å
Volume 285.5 Å³ per formula unit, formation energy -2.087 eV/atom

---

### MgFe6O8F4
Space group P1 (No. 1), 19 atoms in the conventional cell
Cell: a = 4.957 Å, b = 4.978 Å, c = 8.750 Å, α = 88.24 °, β = 89.79 °, γ = 79.45 °
Mg ×1 at 0.5007 0.0024 0.6637; neighbours 4 O at 1.92–2.06 Å, 2 F at 2.05 Å
Fe ×1 at 0.0137 0.0281 0.9928; neighbours 3 O at 1.91–1.99 Å, 3 F at 2.02–2.16 Å
Fe ×1 at 0.0009 0.0036 0.6652; neighbours 4 O at 1.94–2.02 Å, 2 F at 1.97 Å
Fe ×1 at 0.9839 0.9723 0.3383; neighbours 3 O at 1.91–1.96 Å, 3 F at 1.92–2.23 Å
Fe ×1 at 0.4300 0.4601 0.8396; neighbours 5 O at 1.90–2.09 Å
Fe ×1 at 0.4645 0.4633 0.1655; neighbours 4 O at 1.95 Å, 1 F at 2.06 Å
Fe ×1 at 0.5733 0.5467 0.4849; neighbours 5 O at 1.90–2.10 Å
O ×1 at 0.7912 0.8311 0.5100; neighbours 3 Fe at 1.95–2.02 Å, 1 Mg at 2.05 Å
O ×1 at 0.6922 0.3047 0.9958; neighbours 3 Fe at 1.91–1.96 Å
O ×1 at 0.6918 0.3052 0.6630; neighbours 1 Mg at 1.92 Å, 3 Fe at 1.94–2.09 Å
O ×1 at 0.7241 0.3102 0.3272; neighbours 3 Fe at 1.90–1.96 Å
O ×1 at 0.2714 0.6886 0.9986; neighbours 3 Fe at 1.90–1.96 Å
O ×1 at 0.3089 0.7003 0.6621; neighbours 1 Mg at 1.92 Å, 3 Fe at 1.94–2.10 Å
O ×1 at 0.3030 0.6933 0.3308; neighbours 3 Fe at 1.91–1.95 Å
O ×1 at 0.2092 0.1722 0.8185; neighbours 3 Fe at 1.97–1.99 Å, 1 Mg at 2.06 Å
F ×1 at 0.7910 0.8445 0.8251; neighbours 2 Fe at 1.97–2.16 Å, 1 Mg at 2.05 Å
F ×1 at 0.8241 0.8427 0.1624; neighbours 2 Fe at 1.92–2.04 Å
F ×1 at 0.2039 0.1860 0.1630; neighbours 3 Fe at 2.02–2.23 Å
F ×1 at 0.2082 0.1588 0.5007; neighbours 2 Fe at 1.98–2.14 Å, 1 Mg at 2.07 Å
Volume 212.2 Å³ per formula unit, formation energy -1.966 eV/atom

---

# Relaxed crystal structures (±0.7 kcal/mol per atom)

MgFe8O14F2
Space group P1 (No. 1), 25 atoms in the conventional cell
Cell: a = 4.828 Å, b = 4.851 Å, c = 11.337 Å, α = 90.13 °, β = 90.48 °, γ = 93.19 °
Mg ×1 at 0.5105 0.0196 0.2456
Fe ×1 at 0.0152 0.0087 0.0027
Fe ×1 at 0.0058 0.0084 0.2474
Fe ×1 at 0.0345 0.0426 0.5001
Fe ×1 at 0.0129 0.9908 0.7470
Fe ×1 at 0.5149 0.5093 0.1165
Fe ×1 at 0.5513 0.4430 0.6358
Fe ×1 at 0.4634 0.5523 0.8719
Fe ×1 at 0.4612 0.5379 0.3764
O ×1 at 0.2177 0.8536 0.1326
O ×1 at 0.1874 0.8370 0.6355
O ×1 at 0.1872 0.8312 0.8721
O ×1 at 0.2332 0.8564 0.3662
O ×1 at 0.3065 0.3433 0.9991
O ×1 at 0.3033 0.3441 0.2410
O ×1 at 0.3177 0.3355 0.5030
O ×1 at 0.3103 0.3240 0.7608
O ×1 at 0.6922 0.6951 0.9987
O ×1 at 0.7052 0.6807 0.2436
O ×1 at 0.6883 0.6946 0.7578
O ×1 at 0.7953 0.1722 0.1307
O ×1 at 0.8077 0.1590 0.3631
O ×1 at 0.8238 0.1800 0.6307
F ×1 at 0.7286 0.6886 0.5000
F ×1 at 0.8205 0.1839 0.8715
Volume 265.1 Å³ per formula unit, formation energy -920 kcal/mol

---

MgFe6O6F6
Space group Cm (No. 8), 38 atoms in the conventional cell
Cell: a = 27.866 Å, b = 3.041 Å, c = 5.020 Å, β = 95.84 °
Mg ×2 at 0.8421 0.5000 0.4244
Fe ×2 at 0.5208 0.5000 0.9960
Fe ×2 at 0.8582 0.0000 0.9262
Fe ×2 at 0.6736 0.5000 0.0818
Fe ×2 at 0.9424 0.5000 0.3971
Fe ×2 at 0.7448 0.0000 0.5780
Fe ×2 at 0.5992 0.0000 0.6002
O ×2 at 0.5501 0.0000 0.8371
O ×2 at 0.6333 0.5000 0.7471
O ×2 at 0.8121 0.0000 0.5936
O ×2 at 0.7237 0.5000 0.4004
O ×2 at 0.8947 0.0000 0.2853
O ×2 at 0.9825 0.5000 0.1383
F ×2 at 0.8938 0.5000 0.7302
F ×2 at 0.7190 0.0000 0.9163
F ×2 at 0.9711 0.0000 0.6297
F ×2 at 0.5630 0.5000 0.3528
F ×2 at 0.8150 0.5000 0.0660
F ×2 at 0.6395 0.0000 0.2719
Volume 211.6 Å³ per formula unit, formation energy -942 kcal/mol

---

MgFe6O10F2
Space group P-1 (No. 2), 19 atoms in the conventional cell
Cell: a = 5.626 Å, b = 5.722 Å, c = 7.412 Å, α = 109.50 °, β = 97.53 °, γ = 111.30 °
Mg ×1 at 0.5000 0.0000 0.0000
Fe ×2 at 0.1759 0.4397 0.6218
Fe ×2 at 0.8911 0.9725 0.8204
Fe ×1 at 0.5000 0.5000 0.0000
Fe ×1 at 0.5000 0.0000 0.5000
O ×2 at 0.5397 0.6755 0.8280
O ×2 at 0.8405 0.6912 0.1631
O ×2 at 0.7359 0.8301 0.5448
O ×2 at 0.1072 0.8322 0.9021
O ×2 at 0.8002 0.3099 0.5058
F ×2 at 0.4222 0.8263 0.1945
Volume 200.7 Å³ per formula unit, formation energy -770 kcal/mol

---

MgFe12O12F12
Space group Cm (No. 8), 74 atoms in the conventional cell
Cell: a = 28.013 Å, b = 3.042 Å, c = 9.564 Å, β = 94.48 °
Mg ×2 at 0.2309 0.0000 0.3876
Fe ×2 at 0.6495 0.5000 0.0559
Fe ×2 at 0.3277 0.5000 0.9799
Fe ×2 at 0.4878 0.5000 0.0132
Fe ×2 at 0.2435 0.5000 0.1075
Fe ×2 at 0.3992 0.0000 0.2359
Fe ×2 at 0.5787 0.0000 0.2809
Fe ×2 at 0.3337 0.5000 0.4730
Fe ×2 at 0.6395 0.5000 0.5558
Fe ×2 at 0.4857 0.5000 0.5232
Fe ×2 at 0.2151 0.5000 0.7798
Fe ×2 at 0.4048 0.0000 0.7180
Fe ×2 at 0.5651 0.0000 0.7590
O ×2 at 0.2840 0.0000 0.0494
O ×2 at 0.6179 0.0000 0.1281
O ×2 at 0.2065 0.0000 0.1865
O ×2 at 0.3731 0.5000 0.1399
O ×2 at 0.6059 0.5000 0.3788
O ×2 at 0.3588 0.0000 0.3865
O ×2 at 0.6169 0.0000 0.6408
O ×2 at 0.4537 0.0000 0.5912
O ×2 at 0.1991 0.0000 0.6783
O ×2 at 0.3709 0.5000 0.6432
O ×2 at 0.5349 0.5000 0.6742
O ×2 at 0.1905 0.5000 0.9556
F ×2 at 0.4546 0.0000 0.1080
F ×2 at 0.5370 0.5000 0.1813
F ×2 at 0.2723 0.5000 0.3204
F ×2 at 0.4417 0.5000 0.3409
F ×2 at 0.1921 0.5000 0.4472
F ×2 at 0.5220 0.0000 0.4176
F ×2 at 0.2857 0.0000 0.5309
F ×2 at 0.2818 0.5000 0.8063
F ×2 at 0.6031 0.5000 0.8773
F ×2 at 0.4411 0.5000 0.8406
F ×2 at 0.3639 0.0000 0.8842
F ×2 at 0.5244 0.0000 0.9230
Volume 406.3 Å³ per formula unit, formation energy -1830 kcal/mol

---

MgFe8O14F2
Space group P1 (No. 1), 25 atoms in the conventional cell
Cell: a = 5.716 Å, b = 7.216 Å, c = 7.394 Å, α = 84.37 °, β = 69.24 °, γ = 68.24 °
Mg ×1 at 0.7604 0.7416 0.2651
Fe ×1 at 0.7303 0.7547 0.7721
Fe ×1 at 0.0398 0.4714 0.9833
Fe ×1 at 0.7596 0.2381 0.7198
Fe ×1 at 0.3003 0.7281 0.2248
Fe ×1 at 0.4310 0.5133 0.5380
Fe ×1 at 0.0496 0.9693 0.9628
Fe ×1 at 0.2502 0.2194 0.2388
Fe ×1 at 0.4322 0.0477 0.5318
O ×1 at 0.8435 0.9693 0.8092
O ×1 at 0.3835 0.9328 0.7740
O ×1 at 0.0916 0.5547 0.7380
O ×1 at 0.3621 0.2941 0.9779
O ×1 at 0.6246 0.5292 0.6812
O ×1 at 0.3959 0.7637 0.4347
O ×1 at 0.1138 0.7064 0.0709
O ×1 at 0.5581 0.2434 0.5642
O ×1 at 0.3350 0.4850 0.3274
O ×1 at 0.6722 0.6676 0.0386
O ×1 at 0.1006 0.1973 0.5099
O ×1 at 0.9308 0.4207 0.2411
O ×1 at 0.5740 0.0508 0.2442
O ×1 at 0.1656 0.9946 0.1780
F ×1 at 0.8301 0.8165 0.4783
F ×1 at 0.9029 0.2643 0.9274
Volume 264.7 Å³ per formula unit, formation energy -938 kcal/mol

---

MgFe6O11F
Space group P1 (No. 1), 19 atoms in the conventional cell
Cell: a = 5.627 Å, b = 5.826 Å, c = 7.320 Å, α = 109.43 °, β = 100.55 °, γ = 106.87 °
Mg ×1 at 0.9824 0.5026 0.9825
Fe ×1 at 0.3600 0.4442 0.7959
Fe ×1 at 0.6320 0.9583 0.6674
Fe ×1 at 0.3769 0.0691 0.3406
Fe ×1 at 0.6120 0.5694 0.2120
Fe ×1 at 0.0062 0.4349 0.4659
Fe ×1 at 0.9967 0.0059 0.9952
O ×1 at 0.3671 0.6396 0.6420
O ×1 at 0.0781 0.1704 0.2795
O ×1 at 0.7470 0.1444 0.9439
O ×1 at 0.4262 0.1521 0.6296
O ×1 at 0.2276 0.8610 0.0453
O ×1 at 0.5797 0.8583 0.3897
O ×1 at 0.8977 0.8457 0.7194
O ×1 at 0.6467 0.3570 0.3518
O ×1 at 0.0019 0.3382 0.6913
O ×1 at 0.2767 0.3613 0.0119
O ×1 at 0.6921 0.6420 0.9803
F ×1 at 0.0215 0.6521 0.2910
Volume 205.9 Å³ per formula unit, formation energy -727 kcal/mol